Relaxed crystal structure (computed, from a machine-learned potential, ±0.03 eV per atom)

MgV4O7F5
Space group P1 (No. 1), 17 atoms in the conventional cell
Cell: a = 4.969 Å, b = 5.189 Å, c = 7.504 Å, α = 85.14 °, β = 89.67 °, γ = 89.98 °
Mg ×1 at 0.9940 0.5866 0.2803; neighbours 3 O at 1.93–2.31 Å, 3 F at 1.97–2.14 Å
V ×1 at 0.5024 0.4560 0.5148; neighbours 3 O at 1.63–2.05 Å, 3 F at 1.90–2.05 Å
V ×1 at 0.4988 0.5404 0.9867; neighbours 4 O at 1.61–2.09 Å, 2 F at 1.95–2.09 Å
V ×1 at 0.0049 0.9919 0.5132; neighbours 3 O at 1.71–1.95 Å, 3 F at 1.90–2.07 Å
V ×1 at 0.9646 0.0375 0.9949; neighbours 4 O at 1.63–2.19 Å, 2 F at 1.93–2.01 Å
O ×1 at 0.8310 0.2997 0.4373; neighbours 2 V at 1.86–1.93 Å, 1 Mg at 1.99 Å
O ×1 at 0.8200 0.6909 0.0564; neighbours 2 V at 1.87–1.95 Å, 1 Mg at 1.93 Å
O ×1 at 0.6931 0.1876 0.0515; neighbours 2 V at 1.63–2.09 Å
O ×1 at 0.3162 0.2016 0.5647; neighbours 2 V at 1.63–1.95 Å
O ×1 at 0.3036 0.7859 0.9423; neighbours 2 V at 1.61–2.19 Å
O ×1 at 0.1910 0.2762 0.9572; neighbours 2 V at 1.68–2.08 Å
O ×1 at 0.1944 0.7155 0.5357; neighbours 2 V at 1.71–2.05 Å, 1 Mg at 2.31 Å
F ×1 at 0.8676 0.9995 0.7497; neighbours 2 V at 1.90–1.93 Å
F ×1 at 0.7026 0.7856 0.4284; neighbours 2 V at 1.98–2.03 Å, 1 Mg at 2.14 Å
F ×1 at 0.6369 0.5072 0.7453; neighbours 2 V at 1.90–1.95 Å
F ×1 at 0.3748 0.4899 0.2544; neighbours 1 Mg at 1.97 Å, 2 V at 2.05–2.09 Å
F ×1 at 0.1041 0.9730 0.2463; neighbours 2 V at 2.01–2.07 Å, 1 Mg at 2.07 Å
Volume 192.8 Å³ per formula unit, formation energy -45.63 eV per formula unit

* * *

Relaxed crystal structures

### MgV8O8F8
Space group P1 (No. 1), 25 atoms in the conventional cell
Cell: a = 4.816 Å, b = 5.590 Å, c = 10.189 Å, α = 95.91 °, β = 90.92 °, γ = 92.54 °
Mg ×1 at 0.0046 0.6243 0.8886; neighbours 3 O at 1.88–1.97 Å, 3 F at 1.93–2.23 Å
V ×1 at 0.4859 0.7369 0.7273; neighbours 3 O at 1.98–2.10 Å, 3 F at 2.11–2.17 Å
V ×1 at 0.5013 0.5075 0.0066; neighbours 4 O at 1.92–2.07 Å, 2 F at 1.98–2.09 Å
V ×1 at 0.5199 0.2672 0.2672; neighbours 3 O at 1.87–2.01 Å, 3 F at 2.03–2.06 Å
V ×1 at 0.4965 0.9903 0.4931; neighbours 4 O at 1.94–2.02 Å, 2 F at 2.10 Å
V ×1 at 0.9791 0.2166 0.7434; neighbours 3 O at 1.83–2.12 Å, 3 F at 2.04–2.07 Å
V ×1 at 0.0209 0.7589 0.2359; neighbours 3 O at 1.94–2.02 Å, 3 F at 2.04–2.09 Å
V ×1 at 0.0053 0.4988 0.4937; neighbours 2 O at 1.85–1.92 Å, 4 F at 2.02–2.10 Å
V ×1 at 0.9885 0.0537 0.0109; neighbours 4 F at 1.97–2.16 Å, 2 O at 2.05–2.19 Å
O ×1 at 0.8099 0.3174 0.9163; neighbours 1 Mg at 1.97 Å, 3 V at 1.99–2.05 Å
O ×1 at 0.6900 0.5373 0.1749; neighbours 3 V at 1.92–2.02 Å
O ×1 at 0.6943 0.2858 0.4330; neighbours 3 V at 1.87–2.02 Å
O ×1 at 0.6944 0.0245 0.6625; neighbours 3 V at 1.83–2.03 Å
O ×1 at 0.2955 0.7140 0.5522; neighbours 3 V at 1.85–1.98 Å
O ×1 at 0.3076 0.9836 0.3166; neighbours 3 V at 1.94–2.00 Å
O ×1 at 0.3095 0.4531 0.8225; neighbours 1 Mg at 1.88 Å, 3 V at 2.07–2.12 Å
O ×1 at 0.1768 0.7244 0.0614; neighbours 3 V at 1.94–2.19 Å, 1 Mg at 1.95 Å
F ×1 at 0.8150 0.7728 0.4159; neighbours 3 V at 2.04–2.11 Å
F ×1 at 0.8379 0.5339 0.6834; neighbours 3 V at 2.07–2.11 Å, 1 Mg at 2.23 Å
F ×1 at 0.8124 0.0492 0.1878; neighbours 3 V at 2.01–2.04 Å
F ×1 at 0.6760 0.8039 0.9234; neighbours 1 Mg at 1.93 Å, 3 V at 2.09–2.17 Å
F ×1 at 0.3352 0.2236 0.0825; neighbours 3 V at 1.97–2.05 Å
F ×1 at 0.1853 0.4723 0.3151; neighbours 3 V at 2.02–2.06 Å
F ×1 at 0.1554 0.9349 0.8208; neighbours 1 Mg at 2.04 Å, 3 V at 2.04–2.16 Å
F ×1 at 0.1893 0.2176 0.5709; neighbours 3 V at 2.04–2.10 Å
Volume 272.5 Å³ per formula unit, formation energy -67.11 eV per formula unit

### MgV2O2F6
Space group P1 (No. 1), 11 atoms in the conventional cell
Cell: a = 5.274 Å, b = 5.289 Å, c = 5.949 Å, α = 90.50 °, β = 115.17 °, γ = 91.58 °
Mg ×1 at 0.5413 0.2614 0.5593; neighbours 5 F at 1.88–2.10 Å
V ×1 at 0.9737 0.9869 0.0090; neighbours 2 O at 1.63–1.99 Å, 4 F at 1.89–2.06 Å
V ×1 at 0.4614 0.5269 0.0027; neighbours 2 O at 1.62–2.00 Å, 4 F at 1.89–2.15 Å
O ×1 at 0.2346 0.7185 0.0184; neighbours 2 V at 1.62–1.99 Å
O ×1 at 0.7581 0.7943 0.0584; neighbours 2 V at 1.63–2.00 Å
F ×1 at 0.2545 0.2113 0.9375; neighbours 2 V at 1.91–2.06 Å
F ×1 at 0.7851 0.9779 0.6556; neighbours 1 V at 1.90 Å, 1 Mg at 1.93 Å
F ×1 at 0.7605 0.2963 0.9480; neighbours 2 V at 1.96–2.15 Å, 1 Mg at 2.10 Å
F ×1 at 0.6545 0.4297 0.3372; neighbours 1 Mg at 1.89 Å, 1 V at 1.89 Å
F ×1 at 0.3687 0.5311 0.6572; neighbours 1 V at 1.90 Å, 1 Mg at 1.93 Å
F ×1 at 0.2075 0.0906 0.3404; neighbours 1 Mg at 1.88 Å, 1 V at 1.89 Å
Volume 150.1 Å³ per formula unit, formation energy -33.81 eV per formula unit

### MgV6O5F19
Space group P1 (No. 1), 31 atoms in the conventional cell
Cell: a = 5.431 Å, b = 5.493 Å, c = 12.945 Å, α = 89.97 °, β = 78.31 °, γ = 87.88 °
Mg ×1 at 0.9789 0.2377 0.4979; neighbours 6 F at 1.90–2.12 Å
V ×1 at 0.0363 0.0373 0.9976; neighbours 2 O at 1.57–2.36 Å, 4 F at 1.74–1.92 Å
V ×1 at 0.1761 0.4843 0.6839; neighbours 5 F at 1.69–2.03 Å, 1 O at 1.97 Å
V ×1 at 0.3655 0.0062 0.3143; neighbours 4 F at 1.70–1.99 Å, 2 O at 1.85–2.12 Å
V ×1 at 0.5383 0.5388 0.9967; neighbours 2 O at 1.57–2.38 Å, 4 F at 1.74–1.92 Å
V ×1 at 0.6863 0.9462 0.6850; neighbours 1 O at 1.64 Å, 5 F at 1.77–2.16 Å
V ×1 at 0.8505 0.5743 0.3158; neighbours 2 O at 1.62–1.69 Å, 4 F at 1.73–2.40 Å
O ×1 at 0.0647 0.7700 0.3186; neighbours 2 V at 1.62–2.12 Å
O ×1 at 0.5831 0.7397 0.3150; neighbours 2 V at 1.69–1.85 Å
O ×1 at 0.7416 0.7354 0.9922; neighbours 2 V at 1.57–2.36 Å
O ×1 at 0.2336 0.2363 0.0021; neighbours 2 V at 1.57–2.38 Å
O ×1 at 0.9056 0.7308 0.6776; neighbours 2 V at 1.64–1.97 Å
F ×1 at 0.2472 0.7510 0.0016; neighbours 2 V at 1.92 Å
F ×1 at 0.1019 0.2736 0.3406; neighbours 2 V at 1.99–2.17 Å, 1 Mg at 2.02 Å
F ×1 at 0.0599 0.9825 0.8637; neighbours 1 V at 1.74 Å
F ×1 at 0.2112 0.4715 0.5404; neighbours 1 V at 1.83 Å, 1 Mg at 1.99 Å
F ×1 at 0.3714 0.0132 0.1825; neighbours 1 V at 1.70 Å
F ×1 at 0.0671 0.4678 0.8159; neighbours 1 V at 1.69 Å
F ×1 at 0.2522 0.9897 0.4588; neighbours 1 V at 1.85 Å, 1 Mg at 1.97 Å
F ×1 at 0.4346 0.4959 0.1313; neighbours 1 V at 1.74 Å
F ×1 at 0.4002 0.7331 0.6801; neighbours 2 V at 1.86–1.99 Å
F ×1 at 0.4267 0.2491 0.6764; neighbours 2 V at 1.83–2.16 Å
F ×1 at 0.6006 0.2203 0.3250; neighbours 2 V at 1.79–2.40 Å
F ×1 at 0.5356 0.4882 0.8643; neighbours 1 V at 1.74 Å
F ×1 at 0.7279 0.0035 0.5361; neighbours 1 Mg at 1.90 Å, 1 V at 1.92 Å
F ×1 at 0.9226 0.4667 0.1869; neighbours 1 V at 1.73 Å
F ×1 at 0.5767 1.0000 0.8218; neighbours 1 V at 1.77 Å
F ×1 at 0.7679 0.4970 0.4593; neighbours 1 V at 1.87 Å, 1 Mg at 1.92 Å
F ×1 at 0.9044 0.9827 0.1293; neighbours 1 V at 1.74 Å
F ×1 at 0.7507 0.2518 0.9940; neighbours 2 V at 1.91 Å
F ×1 at 0.9330 0.2251 0.6640; neighbours 2 V at 2.03–2.05 Å, 1 Mg at 2.12 Å
Volume 377.9 Å³ per formula unit, formation energy -86.79 eV per formula unit

### MgV4O6F6
Space group P1 (No. 1), 17 atoms in the conventional cell
Cell: a = 5.002 Å, b = 5.050 Å, c = 9.331 Å, α = 74.74 °, β = 76.06 °, γ = 61.55 °
Mg ×1 at 0.4212 0.3853 0.8073; neighbours 3 F at 1.96–2.17 Å, 3 O at 1.98–2.14 Å
V ×1 at 0.9899 0.9863 0.0137; neighbours 3 O at 1.69–2.00 Å, 3 F at 1.93–2.10 Å
V ×1 at 0.7491 0.7773 0.7343; neighbours 3 O at 1.66–2.01 Å, 3 F at 1.94–2.14 Å
V ×1 at 0.4919 0.4833 0.4827; neighbours 3 O at 1.63–2.27 Å, 3 F at 1.90–2.04 Å
V ×1 at 0.2733 0.2357 0.2399; neighbours 3 O at 1.64–2.00 Å, 3 F at 1.93–2.03 Å
O ×1 at 0.7631 0.9948 0.8821; neighbours 2 V at 1.84–2.01 Å, 1 Mg at 1.98 Å
O ×1 at 0.2822 0.4770 0.3758; neighbours 2 V at 1.63–2.00 Å
O ×1 at 0.7163 0.5504 0.6461; neighbours 2 V at 1.66–2.27 Å, 1 Mg at 2.14 Å
O ×1 at 0.1771 0.0231 0.1304; neighbours 2 V at 1.69–1.93 Å
O ×1 at 0.5181 0.1570 0.6390; neighbours 2 V at 1.81–1.87 Å, 1 Mg at 2.02 Å
O ×1 at 0.5835 0.2230 0.1270; neighbours 2 V at 1.64–2.00 Å
F ×1 at 0.1554 0.7254 0.6355; neighbours 2 V at 1.94–2.04 Å, 1 Mg at 2.17 Å
F ×1 at 0.9877 0.6112 0.1310; neighbours 2 V at 1.93–1.94 Å
F ×1 at 0.3736 0.7348 0.8860; neighbours 1 Mg at 1.98 Å, 2 V at 2.02–2.13 Å
F ×1 at 0.4924 0.8735 0.3777; neighbours 2 V at 1.93–1.96 Å
F ×1 at 0.0221 0.3770 0.8789; neighbours 1 Mg at 1.96 Å, 2 V at 2.10–2.14 Å
F ×1 at 0.8903 0.2599 0.3839; neighbours 2 V at 1.90–2.03 Å
Volume 198.1 Å³ per formula unit, formation energy -47.16 eV per formula unit